# Crystal structure (computed, ±0.7 kcal/mol per atom)

Ba2ZnSi2O7
Space group C2/c (No. 15), 48 atoms in the conventional cell
Cell: a = 8.399 Å, b = 10.675 Å, c = 8.416 Å, β = 111.16 °
Ba ×8 at 0.2736 0.5426 0.5259; neighbours 8 O at 2.68–2.92 Å
Zn ×4 at 0.0000 0.7413 0.7500; neighbours 4 O at 1.94–1.96 Å
Si ×8 at 0.8859 0.2827 0.8626; neighbours 4 O at 1.60–1.67 Å
O ×8 at 0.0283 0.3538 0.4556; neighbours 1 Si at 1.63 Å, 1 Zn at 1.94 Å, 2 Ba at 2.79–2.82 Å
O ×8 at 0.6986 0.6561 0.2643; neighbours 1 Si at 1.63 Å, 1 Zn at 1.96 Å, 2 Ba at 2.72–2.81 Å
O ×8 at 0.8908 0.1328 0.8673; neighbours 1 Si at 1.60 Å, 3 Ba at 2.68–2.85 Å
O ×4 at 0.0000 0.3351 0.7500; neighbours 2 Si at 1.67 Å, 2 Ba at 2.92 Å
Volume 175.9 Å³ per formula unit, formation energy -872 kcal/mol